## Crystal structures (computed, ±5 kJ/mol per atom)

Ca5VN5
Space group Pbcm (No. 57), 44 atoms in the conventional cell
Cell: a = 6.018 Å, b = 16.552 Å, c = 6.753 Å
Ca ×8 at 0.2078 0.0751 0.9923
Ca ×4 at 0.3123 0.9182 0.2500
Ca ×4 at 0.9874 0.7626 0.2500
Ca ×4 at 0.4550 0.7500 0.5000
V ×4 at 0.2130 0.5934 0.2500
N ×8 at 0.1401 0.6552 0.4699
N ×4 at 0.4950 0.5533 0.2500
N ×4 at 0.0183 0.5104 0.2500
N ×4 at 0.3641 0.3259 0.2500
Volume 168.2 Å³ per formula unit, formation energy -1187 kJ/mol

Ca3V2N4
Space group C2/c (No. 15), 36 atoms in the conventional cell
Cell: a = 10.793 Å, b = 8.264 Å, c = 5.467 Å, β = 91.70 °
Ca ×8 at 0.6149 0.3685 0.0354
Ca ×4 at 0.5000 0.1034 0.7500
V ×8 at 0.2971 0.8772 0.5885
N ×8 at 0.6199 0.3263 0.5301
N ×8 at 0.3384 0.9260 0.9191
Volume 121.9 Å³ per formula unit, formation energy -791 kJ/mol

Ca11V2N10
Space group Pmn2_1 (No. 31), 46 atoms in the conventional cell
Cell: a = 3.512 Å, b = 14.710 Å, c = 15.434 Å
Ca ×2 at 0.0000 0.2684 0.4972
Ca ×2 at 0.0000 0.7385 0.8048
Ca ×2 at 0.0000 0.7282 0.1830
Ca ×2 at 0.0000 0.5415 0.9444
Ca ×2 at 0.0000 0.9225 0.0576
Ca ×2 at 0.0000 0.4495 0.6446
Ca ×2 at 0.0000 0.0772 0.3635
Ca ×2 at 0.0000 0.1039 0.9485
Ca ×2 at 0.0000 0.3079 0.1249
Ca ×2 at 0.0000 0.6843 0.3776
Ca ×2 at 0.0000 0.9066 0.6671
V ×2 at 0.0000 0.1295 0.7539
V ×2 at 0.0000 0.4406 0.2700
N ×2 at 0.0000 0.8267 0.9333
N ×2 at 0.0000 0.6240 0.0706
N ×2 at 0.0000 0.1901 0.2162
N ×2 at 0.0000 0.2269 0.8266
N ×2 at 0.0000 0.9645 0.5192
N ×2 at 0.0000 0.5586 0.2770
N ×2 at 0.0000 0.0187 0.7945
N ×2 at 0.5000 0.4042 0.2129
N ×2 at 0.0000 0.1656 0.6423
N ×2 at 0.0000 0.3853 0.3702
Volume 398.6 Å³ per formula unit, formation energy -1941 kJ/mol

CaV2N4
Space group Pa-3 (No. 205), 84 atoms in the conventional cell
Cell: a = 10.025 Å
Ca ×4 at 0.0000 0.0000 0.5000
Ca ×8 at 0.6202 0.3798 0.8798
V ×24 at 0.8924 0.2166 0.8595
N ×24 at 0.8456 0.3785 0.7764
N ×24 at 0.9285 0.2327 0.0299
Volume 84.0 Å³ per formula unit, formation energy -533 kJ/mol